Relaxed crystal structures (computed, machine-learned potential, ±0.03 eV per atom)

Na4CaSi2GeSO12
Space group Cc (No. 9), 84 atoms in the conventional cell
Cell: a = 14.831 Å, b = 9.487 Å, c = 9.528 Å, β = 127.45 °
Na ×4 at 0.5356 0.4219 0.7561
Na ×4 at 0.6635 0.9532 0.1252
Na ×4 at 0.8040 0.4130 0.4353
Na ×4 at 0.2564 0.2908 0.5096
Ca ×4 at 0.0845 0.2319 0.6389
Si ×4 at 0.9966 0.5617 0.7471
Si ×4 at 0.6527 0.6417 0.0700
Ge ×4 at 0.9070 0.6760 0.3852
S ×4 at 0.3584 0.6032 0.4164
O ×4 at 0.0619 0.4548 0.7111
O ×4 at 0.9442 0.0783 0.3896
O ×4 at 0.1423 0.1296 0.8966
O ×4 at 0.9196 0.5242 0.2957
O ×4 at 0.0409 0.7582 0.5219
O ×4 at 0.9018 0.7938 0.0599
O ×4 at 0.0702 0.3185 0.3904
O ×4 at 0.1626 0.9962 0.6703
O ×4 at 0.2578 0.3351 0.7508
O ×4 at 0.8902 0.6330 0.5494
O ×4 at 0.3294 0.4716 0.4599
O ×4 at 0.7702 0.7448 0.2205
Volume 266.1 Å³ per formula unit, formation energy -51.61 eV per formula unit

---

Na6CaSi6Ge7S6O48
Space group P1 (No. 1), 222 atoms in the conventional cell
Cell: a = 8.322 Å, b = 14.689 Å, c = 22.494 Å, α = 88.80 °, β = 89.11 °, γ = 89.51 °
Na: neighbours 5 to 9 O at 2.16–3.03 Å
Ca: neighbours 6 to 7 O at 2.19–2.68 Å
Si: neighbours 4 O at 1.57–1.70 Å
Ge: neighbours 4 to 6 O at 1.70–2.16 Å
S: neighbours 4 O at 1.42–1.60 Å
O: neighbours 0 to 1 Si at 1.57–1.70 Å, 0 to 1 Ge at 1.70–2.16 Å, 0 to 3 Na at 2.16–3.03 Å, 0 to 1 S at 1.42–1.60 Å, 0 to 1 Ca at 2.19–2.68 Å
Volume 916.2 Å³ per formula unit, formation energy -159.40 eV per formula unit

---

Na2Ca2Si3Ge6S9O48
Space group P1 (No. 1), 210 atoms in the conventional cell
Cell: a = 8.225 Å, b = 14.080 Å, c = 21.945 Å, α = 89.30 °, β = 89.99 °, γ = 89.92 °
Na: neighbours 6 to 8 O at 2.21–3.05 Å
Ca: neighbours 7 to 8 O at 2.10–3.11 Å
Si: neighbours 4 O at 1.54–1.68 Å
Ge: neighbours 4 to 6 O at 1.71–2.15 Å
S: neighbours 4 O at 1.42–1.55 Å
O: neighbours 0 to 1 Si at 1.54–1.68 Å, 0 to 1 Na at 2.21–3.05 Å, 0 to 1 Ca at 2.10–3.11 Å, 0 to 1 Ge at 1.71–2.15 Å, 0 to 1 S at 1.42–1.55 Å
Volume 847.1 Å³ per formula unit, formation energy -135.71 eV per formula unit

---

Na14Ca2Si9Ge6S3O48
Space group P1 (No. 1), 246 atoms in the conventional cell
Cell: a = 8.863 Å, b = 14.969 Å, c = 21.621 Å, α = 90.53 °, β = 90.67 °, γ = 90.24 °
Na: neighbours 6 to 9 O at 2.20–3.03 Å
Ca: neighbours 6 to 8 O at 2.16–3.11 Å
Si: neighbours 4 O at 1.57–1.73 Å
Ge: neighbours 4 to 6 O at 1.72–2.20 Å
S: neighbours 4 O at 1.43–1.54 Å
O: neighbours 0 to 1 Si at 1.57–1.73 Å, 0 to 1 Ge at 1.72–2.20 Å, 0 to 4 Na at 2.20–3.03 Å, 0 to 1 S at 1.43–1.54 Å, 0 to 1 Ca at 2.16–3.11 Å
Volume 956.0 Å³ per formula unit, formation energy -198.20 eV per formula unit

Relaxed crystal structure (±0.7 kcal/mol per atom)

Na10Ca4Si5Ge4S7O48
Space group P1 (No. 1), 234 atoms in the conventional cell
Cell: a = 8.914 Å, b = 15.462 Å, c = 22.655 Å, α = 84.68 °, β = 88.16 °, γ = 89.83 °
Na: neighbours 5 to 8 O at 2.15–3.05 Å
Ca: neighbours 6 to 8 O at 2.17–3.02 Å
Si: neighbours 4 O at 1.56–1.76 Å, 0 to 1 Ge at 2.59 Å
Ge: neighbours 4 to 5 O at 1.70–1.98 Å, 0 to 1 Si at 2.59 Å
S: neighbours 4 O at 1.42–1.61 Å
O: neighbours 0 to 1 Si at 1.56–1.76 Å, 0 to 1 Ca at 2.17–3.02 Å, 0 to 3 Na at 2.15–3.05 Å, 0 to 1 S at 1.42–1.61 Å, 0 to 1 Ge at 1.70–1.98 Å
Volume 1035.8 Å³ per formula unit, formation energy -4073 kcal/mol